# Relaxed crystal structure (calculated, machine-learned potential, ±0.7 kcal/mol per atom)

### ZnCdO2
Space group P3m1 (No. 156), 4 atoms in the conventional cell
Cell: a = 3.387 Å, c = 5.559 Å
Zn ×1 at 0.6667 0.3333 0.9973
Cd ×1 at 0.3333 0.6667 0.4922
O ×1 at 0.3333 0.6667 0.0990
O ×1 at 0.6667 0.3333 0.6475
Volume 55.2 Å³ per formula unit, formation energy -137 kcal/mol